Crystal structures (computed, machine-learned potential, ±0.7 kcal/mol per atom)

### MgNd2Cr2O8
Space group C2 (No. 5), 26 atoms in the conventional cell
Cell: a = 9.611 Å, b = 7.360 Å, c = 6.420 Å, β = 129.31 °
Nd ×4 at 0.7327 0.0185 0.6042; neighbours 8 O at 2.31–2.64 Å
Mg ×2 at 0.0000 0.7267 0.0000; neighbours 6 O at 1.98–2.25 Å
Cr ×4 at 0.7310 0.4893 0.8593; neighbours 4 O at 1.73–1.83 Å
O ×4 at 0.4437 0.4588 0.1280; neighbours 1 Cr at 1.75 Å, 1 Mg at 2.11 Å, 2 Nd at 2.46–2.64 Å
O ×4 at 0.7410 0.6866 0.6965; neighbours 1 Cr at 1.83 Å, 1 Mg at 1.98 Å, 2 Nd at 2.44–2.50 Å
O ×4 at 0.7601 0.3258 0.6970; neighbours 1 Cr at 1.73 Å, 2 Nd at 2.31–2.43 Å
O ×4 at 0.0730 0.5432 0.8019; neighbours 1 Cr at 1.80 Å, 1 Mg at 2.25 Å, 2 Nd at 2.40–2.54 Å
Volume 175.7 Å³ per formula unit, formation energy −840 kcal/mol

### Mg14NiCrO16
Space group Pmmm (No. 47), 32 atoms in the conventional cell
Cell: a = 4.188 Å, b = 8.348 Å, c = 8.459 Å
Mg ×1 at 0.0000 0.0000 0.0000; neighbours 6 O at 2.06–2.13 Å
Mg ×1 at 0.0000 0.0000 0.5000; neighbours 6 O at 2.09 Å
Mg ×2 at 0.5000 0.5000 0.2453; neighbours 6 O at 2.07–2.15 Å
Mg ×2 at 0.5000 0.0000 0.2495; neighbours 6 O at 2.09–2.12 Å
Mg ×2 at 0.5000 0.7490 0.0000; neighbours 6 O at 2.08–2.12 Å
Mg ×2 at 0.5000 0.7505 0.5000; neighbours 6 O at 2.08–2.11 Å
Mg ×4 at 0.0000 0.7490 0.2470; neighbours 6 O at 2.08–2.14 Å
Cr ×1 at 0.0000 0.5000 0.5000; neighbours 6 O at 2.08–2.20 Å
Ni ×1 at 0.0000 0.5000 0.0000; neighbours 6 O at 2.03–2.12 Å
O ×2 at 0.0000 0.7537 0.0000; neighbours 5 Mg at 2.06–2.09 Å, 1 Ni at 2.12 Å
O ×2 at 0.0000 0.7486 0.5000; neighbours 1 Cr at 2.08 Å, 5 Mg at 2.09–2.14 Å
O ×4 at 0.5000 0.7495 0.2504; neighbours 6 Mg at 2.08–2.12 Å
O ×1 at 0.5000 0.5000 0.0000; neighbours 4 Mg at 2.07 Å, 2 Ni at 2.09 Å
O ×1 at 0.5000 0.5000 0.5000; neighbours 4 Mg at 2.09–2.15 Å, 2 Cr at 2.09 Å
O ×1 at 0.5000 0.0000 0.0000; neighbours 6 Mg at 2.09–2.11 Å
O ×1 at 0.5000 0.0000 0.5000; neighbours 6 Mg at 2.08–2.12 Å
O ×2 at 0.0000 0.5000 0.2401; neighbours 1 Ni at 2.03 Å, 4 Mg at 2.08–2.09 Å, 1 Cr at 2.20 Å
O ×2 at 0.0000 0.0000 0.2512; neighbours 6 Mg at 2.09–2.13 Å
Volume 295.7 Å³ per formula unit, formation energy −2151 kcal/mol

### MgNi2Cr2O8
Space group Amm2 (No. 38), 26 atoms in the conventional cell
Cell: a = 5.983 Å, b = 5.556 Å, c = 9.497 Å
Mg ×2 at 0.5000 0.5000 0.3469; neighbours 4 O at 1.93–1.95 Å
Cr ×2 at 0.5000 0.5000 0.0853; neighbours 4 O at 1.66–1.75 Å
Cr ×2 at 0.0000 0.5000 0.8846; neighbours 4 O at 1.68–1.75 Å
Ni ×4 at 0.2255 0.5000 0.5676; neighbours 5 O at 1.97–2.11 Å
O ×4 at 0.0000 0.2384 0.9876; neighbours 1 Cr at 1.75 Å, 2 Ni at 2.04 Å
O ×4 at 0.5000 0.7861 0.0073; neighbours 1 Cr at 1.75 Å, 1 Mg at 1.93 Å, 2 Ni at 2.11 Å
O ×4 at 0.7796 0.5000 0.7750; neighbours 1 Cr at 1.68 Å, 1 Ni at 1.97 Å
O ×4 at 0.2823 0.5000 0.1941; neighbours 1 Cr at 1.66 Å, 1 Mg at 1.95 Å
Volume 157.8 Å³ per formula unit, formation energy −453 kcal/mol

### Mg6NiCrO8
Space group P4/mmm (No. 123), 16 atoms in the conventional cell
Cell: a = 4.223 Å, c = 8.327 Å
Mg ×1 at 0.0000 0.0000 0.5000; neighbours 6 O at 2.07–2.11 Å
Mg ×1 at 0.5000 0.5000 0.5000; neighbours 6 O at 2.08–2.11 Å
Mg ×4 at 0.0000 0.5000 0.2485; neighbours 6 O at 2.07–2.11 Å
Cr ×1 at 0.5000 0.5000 0.0000; neighbours 6 O at 2.08–2.11 Å
Ni ×1 at 0.0000 0.0000 0.0000; neighbours 6 O at 2.09–2.11 Å
O ×2 at 0.0000 0.0000 0.2511; neighbours 5 Mg at 2.07–2.11 Å, 1 Ni at 2.09 Å
O ×2 at 0.5000 0.5000 0.2497; neighbours 1 Cr at 2.08 Å, 5 Mg at 2.08–2.11 Å
O ×2 at 0.0000 0.5000 0.0000; neighbours 2 Mg at 2.07 Å, 2 Cr at 2.11 Å, 2 Ni at 2.11 Å
O ×2 at 0.0000 0.5000 0.5000; neighbours 6 Mg at 2.09–2.11 Å
Volume 148.5 Å³ per formula unit, formation energy −996 kcal/mol
Same arrangement of atoms: CaMg6HfO8, Mg6CuHfO8, Mg6YNbO8, Mg6MnFeO8

### Mg2NiCr3S8
Space group C2/m (No. 12), 28 atoms in the conventional cell
Cell: a = 12.313 Å, b = 7.120 Å, c = 7.121 Å, β = 125.36 °
Mg ×4 at 0.8751 0.0000 0.6261; neighbours 4 S at 2.39–2.41 Å
Cr ×2 at 0.0000 0.5000 0.0000; neighbours 6 S at 2.40 Å
Cr ×4 at 0.7500 0.7500 0.0000; neighbours 6 S at 2.40 Å
Ni ×2 at 0.5000 0.0000 0.5000; neighbours 6 S at 2.35–2.37 Å
S ×4 at 0.7385 0.0000 0.2142; neighbours 1 Mg at 2.39 Å, 3 Cr at 2.40 Å
S ×4 at 0.7662 0.5000 0.2414; neighbours 1 Ni at 2.35 Å, 2 Cr at 2.40 Å, 1 Mg at 2.41 Å
S ×8 at 0.9881 0.7222 0.2409; neighbours 1 Ni at 2.37 Å, 2 Cr at 2.40 Å, 1 Mg at 2.41 Å
Volume 254.6 Å³ per formula unit, formation energy −330 kcal/mol

### MgCr2O4
Space group P1 (No. 1), 42 atoms in the conventional cell
Cell: a = 5.864 Å, b = 5.874 Å, c = 14.431 Å, α = 89.30 °, β = 89.49 °, γ = 60.17 °
Mg ×1 at 0.9989 0.9965 0.9547; neighbours 4 O at 1.93–2.02 Å
Mg ×1 at 0.6655 0.6639 0.6247; neighbours 4 O at 1.95 Å
Mg ×1 at 0.6666 0.6661 0.9971; neighbours 6 O at 2.00–2.12 Å
Mg ×1 at 0.3350 0.3388 0.2919; neighbours 4 O at 1.96 Å
Mg ×1 at 0.9981 0.9948 0.7098; neighbours 4 O at 1.96–1.98 Å
Mg ×1 at 0.6677 0.6694 0.3754; neighbours 4 O at 1.96–1.98 Å
Cr ×1 at 0.4987 0.4947 0.8334; neighbours 6 O at 1.96–2.05 Å
Cr ×1 at 0.9945 0.4950 0.8328; neighbours 6 O at 1.97–2.02 Å
Cr ×1 at 0.1667 0.1668 0.5004; neighbours 6 O at 1.98 Å
Cr ×1 at 0.4992 0.9901 0.8326; neighbours 6 O at 1.97–2.01 Å
Cr ×1 at 0.3319 0.3297 0.6668; neighbours 6 O at 1.97–2.00 Å
Cr ×1 at 0.6665 0.1668 0.5004; neighbours 6 O at 1.98 Å
Cr ×1 at 0.8370 0.8413 0.1672; neighbours 6 O at 1.98–2.02 Å
Cr ×1 at 0.1667 0.6666 0.5004; neighbours 6 O at 1.98 Å
Cr ×1 at 0.8376 0.3373 0.1680; neighbours 6 O at 1.98–2.01 Å
Cr ×1 at 0.0012 0.0038 0.3347; neighbours 6 O at 1.98–1.99 Å
Cr ×1 at 0.3331 0.8418 0.1678; neighbours 6 O at 1.98–2.01 Å
Cr ×1 at 0.3368 0.3395 0.0422; neighbours 4 O at 1.89–1.94 Å
O ×1 at 0.3568 0.8107 0.9098; neighbours 2 Mg at 1.93–2.02 Å, 2 Cr at 1.96 Å
O ×1 at 0.6646 0.6611 0.7601; neighbours 1 Mg at 1.95 Å, 3 Cr at 1.98 Å
O ×1 at 0.8146 0.3548 0.9106; neighbours 2 Mg at 1.93–2.03 Å, 2 Cr at 1.96 Å
O ×1 at 0.8217 0.8159 0.9077; neighbours 2 Mg at 1.95–2.00 Å, 2 Cr at 1.97 Å
O ×1 at 0.1795 0.1771 0.7533; neighbours 1 Mg at 1.96 Å, 3 Cr at 1.98–2.00 Å
O ×1 at 0.0288 0.4829 0.5791; neighbours 1 Mg at 1.96 Å, 3 Cr at 1.98–2.00 Å
O ×1 at 0.1817 0.6288 0.7527; neighbours 1 Mg at 1.96 Å, 3 Cr at 1.97–2.00 Å
O ×1 at 0.3287 0.3191 0.9084; neighbours 4 Cr at 1.94–2.05 Å
O ×1 at 0.4841 0.0279 0.5793; neighbours 1 Mg at 1.96 Å, 3 Cr at 1.98–2.00 Å
O ×1 at 0.3339 0.3356 0.4278; neighbours 1 Mg at 1.96 Å, 3 Cr at 1.99 Å
O ×1 at 0.6326 0.1785 0.7529; neighbours 1 Mg at 1.96 Å, 3 Cr at 1.97–2.00 Å
O ×1 at 0.4848 0.4833 0.5788; neighbours 1 Mg at 1.96 Å, 3 Cr at 1.98 Å
O ×1 at 0.8484 0.8503 0.4207; neighbours 1 Mg at 1.96 Å, 3 Cr at 1.98 Å
O ×1 at 0.6998 0.1553 0.2469; neighbours 1 Mg at 1.96 Å, 3 Cr at 1.98–1.99 Å
O ×1 at 0.8491 0.3055 0.4203; neighbours 1 Mg at 1.96 Å, 3 Cr at 1.98 Å
O ×1 at 0.9993 0.9978 0.5725; neighbours 1 Mg at 1.98 Å, 3 Cr at 1.99 Å
O ×1 at 0.0025 0.0082 0.0943; neighbours 3 Cr at 1.98–1.99 Å, 1 Mg at 2.02 Å
O ×1 at 0.1517 0.7042 0.2473; neighbours 1 Mg at 1.96 Å, 3 Cr at 1.98 Å
O ×1 at 0.3043 0.8506 0.4205; neighbours 1 Mg at 1.96 Å, 3 Cr at 1.98 Å
O ×1 at 0.1540 0.1570 0.2467; neighbours 1 Mg at 1.96 Å, 3 Cr at 1.98–1.99 Å
O ×1 at 0.5072 0.5148 0.0939; neighbours 3 Cr at 1.92–2.00 Å, 1 Mg at 2.10 Å
O ×1 at 0.6689 0.6718 0.2385; neighbours 1 Mg at 1.98 Å, 3 Cr at 1.99 Å
O ×1 at 0.5121 0.9896 0.0876; neighbours 3 Cr at 1.89–2.02 Å, 1 Mg at 2.11 Å
O ×1 at 0.9891 0.5161 0.0895; neighbours 3 Cr at 1.89–2.01 Å, 1 Mg at 2.12 Å
Volume 71.9 Å³ per formula unit, formation energy −417 kcal/mol


MgCr4O12 polymorphs (±3 kcal/mol)

1) C2, 236.8 Å³ per formula unit, energy above the lowest 4.0 kcal/mol; a = 9.971 Å, b = 8.974 Å, c = 5.573 Å, β = 108.2 °
   Mg: 6 O at 2.05–2.12 Å
   Cr: 4 O at 1.58–1.86 Å
   O: 1 to 2 Cr at 1.58–1.86 Å, 0 to 1 Mg at 2.05–2.12 Å

2) P-1, 239.1 Å³ per formula unit, energy above the lowest 0.0 kcal/mol; a = 5.437 Å, b = 5.454 Å, c = 8.123 Å, α = 91.0 °, β = 96.8 °, γ = 90.7 °
   Mg: 6 O at 2.05–2.10 Å
   Cr: 4 O at 1.59–1.85 Å
   O: 1 to 2 Cr at 1.59–1.85 Å, 0 to 1 Mg at 2.05–2.10 Å

3) C2, 239.7 Å³ per formula unit, energy above the lowest 2.5 kcal/mol; a = 10.114 Å, b = 9.016 Å, c = 5.582 Å, β = 109.7 °
   Mg: 6 O at 2.06–2.09 Å
   Cr: 4 O at 1.59–1.82 Å
   O: 1 to 2 Cr at 1.59–1.82 Å, 0 to 1 Mg at 2.06–2.09 Å

4) P1, 233.7 Å³ per formula unit, energy above the lowest 19.7 kcal/mol; a = 4.570 Å, b = 6.566 Å, c = 7.994 Å, α = 77.0 °, β = 89.1 °, γ = 89.9 °
   Mg: 5 O at 1.99–2.15 Å
   Cr: 4 O at 1.57–1.84 Å
   O: 1 to 2 Cr at 1.57–1.84 Å, 0 to 1 Mg at 1.99–2.15 Å


Mg6CrRO8 (P4/mmm), R = Ti, Mn, Cu and Zn (±0.03 eV/atom)

compound   a (Å)  c (Å)  volume per formula unit (Å³)  R–O distance (Å)  formation energy from the elements (eV/atom)
Mg6CrTiO8  4.213  8.672  153.9                         2.11              -2.784
Mg6CrMnO8  4.269  8.417  153.4                         2.13              -2.776
Mg6CrCuO8  4.166  8.578  148.9                         2.08              -2.680
Mg6CrZnO8  4.191  8.590  150.9                         2.07              -2.750


Mg14CrX (Amm2), X = Mn, Fe, Ni and Cu (±5 kJ/mol per atom)

compound	a (Å)	b (Å)	c (Å)	volume per formula unit (Å³)	X–Mg distance (Å)	formation energy from the elements (kJ/mol)
Mg14CrMn	10.095	6.288	10.882	345.4	3.02	138
Mg14CrFe	10.002	6.248	10.811	337.8	2.94	203
Mg14CrNi	9.916	6.268	10.740	333.7	2.87	126
Mg14CrCu	9.976	6.283	10.788	338.1	2.92	126


MgR2Cr2O8 (C2), R = Pr, Nd, Sm, Tb and Dy (±3 kJ/mol per atom)

- MgPr2Cr2O8: a 6.463 Å, b 10.434 Å, c 6.234 Å, β 120.3 °, volume per formula unit 181.4 Å³, R–O distance 2.33 Å, formation energy from the elements -3495 kJ/mol
- MgNd2Cr2O8: a 6.435 Å, b 10.388 Å, c 6.216 Å, β 120.4 °, volume per formula unit 179.2 Å³, R–O distance 2.32 Å, formation energy from the elements -3500 kJ/mol
- MgSm2Cr2O8: a 6.389 Å, b 10.293 Å, c 6.192 Å, β 120.6 °, volume per formula unit 175.3 Å³, R–O distance 2.28 Å, formation energy from the elements -3495 kJ/mol
- MgTb2Cr2O8: a 6.334 Å, b 10.170 Å, c 6.145 Å, β 120.9 °, volume per formula unit 169.8 Å³, R–O distance 2.24 Å, formation energy from the elements -3517 kJ/mol
- MgDy2Cr2O8: a 6.316 Å, b 10.141 Å, c 6.132 Å, β 120.9 °, volume per formula unit 168.4 Å³, R–O distance 2.23 Å, formation energy from the elements -3524 kJ/mol


LiMg6Cr polymorphs (±7 meV/atom)

a) Amm2, 169.3 Å³ per formula unit, energy above the lowest 0 meV/atom; a = 4.989 Å, b = 6.330 Å, c = 10.722 Å
   Li (0.500, 0.500, 0.335): 10 Mg at 3.08–3.12 Å, 2 Cr at 3.17 Å
   Mg (0.500, 0.751, 0.084): 8 Mg at 3.09–3.18 Å, 2 Li at 3.10–3.12 Å, 2 Cr at 3.11 Å
   Mg (0.000, 0.746, 0.912): 8 Mg at 3.03–3.22 Å, 2 Cr at 3.05 Å, 2 Li at 3.08 Å
   Mg (0.000, 0.500, 0.167): 2 Li at 3.08 Å, 10 Mg at 3.08–3.17 Å
   Mg (0.000, 0.500, 0.670): 10 Mg at 3.03–3.20 Å, 2 Cr at 3.06 Å
   Cr (0.500, 0.500, 0.835): 10 Mg at 3.05–3.12 Å, 2 Li at 3.17 Å

b) Amm2, 169.1 Å³ per formula unit, energy above the lowest 1 meV/atom; a = 5.024 Å, b = 6.314 Å, c = 10.662 Å
   Li (0.000, 0.500, 0.334): 10 Mg at 3.00–3.19 Å, 2 Cr at 3.13 Å
   Mg (0.000, 0.741, 0.092): 2 Li at 3.00–3.19 Å, 2 Cr at 3.03 Å, 8 Mg at 3.05–3.27 Å
   Mg (0.000, 0.500, 0.839): 10 Mg at 3.08–3.14 Å, 2 Li at 3.16 Å
   Mg (0.500, 0.756, 0.911): 2 Li at 3.06 Å, 8 Mg at 3.08–3.23 Å, 2 Cr at 3.09–3.11 Å
   Mg (0.500, 0.500, 0.662): 10 Mg at 3.09–3.14 Å, 2 Cr at 3.16 Å
   Cr (0.500, 0.500, 0.160): 10 Mg at 3.03–3.16 Å, 2 Li at 3.13 Å